## Crystal structures (computed, ±0.05 eV per atom)

### Mg4Si3
Space group P1 (No. 1), 14 atoms in the conventional cell
Cell: a = 5.343 Å, b = 6.179 Å, c = 8.627 Å, α = 94.63 °, β = 95.93 °, γ = 98.18 °
Mg ×1 at 0.9289 0.3959 0.9458
Mg ×1 at 0.2812 0.9995 0.0650
Mg ×1 at 0.9858 0.2623 0.3235
Mg ×1 at 0.6217 0.4630 0.5921
Mg ×1 at 0.1819 0.7007 0.7014
Mg ×1 at 0.3756 0.9368 0.4236
Mg ×1 at 0.7480 0.9240 0.8287
Mg ×1 at 0.8022 0.7214 0.2149
Si ×1 at 0.2770 0.5928 0.1866
Si ×1 at 0.4988 0.3187 0.2919
Si ×1 at 0.0460 0.2493 0.6474
Si ×1 at 0.8721 0.8968 0.5201
Si ×1 at 0.4752 0.5767 0.9413
Si ×1 at 0.4056 0.2122 0.8175
Volume 139.6 Å³ per formula unit, formation energy 0.38 eV per formula unit

---

### Mg5Si9
Space group P1 (No. 1), 28 atoms in the conventional cell
Cell: a = 6.180 Å, b = 7.253 Å, c = 12.821 Å, α = 76.71 °, β = 88.61 °, γ = 69.77 °
Mg ×1 at 0.6088 0.2425 0.6997
Mg ×1 at 0.8286 0.5991 0.4544
Mg ×1 at 0.5488 0.9669 0.5362
Mg ×1 at 0.1011 0.3135 0.2582
Mg ×1 at 0.0918 0.1974 0.6282
Mg ×1 at 0.0141 0.9732 0.4317
Mg ×1 at 0.5251 0.9319 0.0423
Mg ×1 at 0.1622 0.4106 0.8295
Mg ×1 at 0.2091 0.6796 0.0833
Mg ×1 at 0.6622 0.3006 0.9394
Si ×1 at 0.0416 0.1021 0.0905
Si ×1 at 0.8539 0.8329 0.8865
Si ×1 at 0.2348 0.5930 0.3357
Si ×1 at 0.8186 0.5644 0.6719
Si ×1 at 0.5941 0.9653 0.3151
Si ×1 at 0.4312 0.9584 0.8116
Si ×1 at 0.5623 0.3156 0.2910
Si ×1 at 0.4896 0.6277 0.7756
Si ×1 at 0.6788 0.5514 0.1565
Si ×1 at 0.3002 0.4746 0.5279
Si ×1 at 0.0923 0.0176 0.9159
Si ×1 at 0.8663 0.7389 0.2254
Si ×1 at 0.2625 0.9120 0.2577
Si ×1 at 0.9013 0.8533 0.6966
Si ×1 at 0.8843 0.5101 0.9994
Si ×1 at 0.2849 0.3114 0.0569
Si ×1 at 0.2624 0.7558 0.6135
Si ×1 at 0.6887 0.3004 0.4690
Volume 261.9 Å³ per formula unit, formation energy 2.59 eV per formula unit

---

### Mg5Si6
Space group P1 (No. 1), 22 atoms in the conventional cell
Cell: a = 5.238 Å, b = 6.007 Å, c = 13.405 Å, α = 81.90 °, β = 82.29 °, γ = 80.57 °
Mg ×1 at 0.6343 0.9347 0.8360
Mg ×1 at 0.7821 0.5959 0.4701
Mg ×1 at 0.2842 0.8241 0.3567
Mg ×1 at 0.0009 0.2097 0.6465
Mg ×1 at 0.0613 0.1146 0.9385
Mg ×1 at 0.0257 0.9770 0.1558
Mg ×1 at 0.3546 0.2966 0.4326
Mg ×1 at 0.1963 0.7125 0.5889
Mg ×1 at 0.5048 0.4400 0.8977
Mg ×1 at 0.9196 0.5718 0.0537
Si ×1 at 0.4027 0.7315 0.0337
Si ×1 at 0.5595 0.0810 0.0455
Si ×1 at 0.5578 0.0017 0.6014
Si ×1 at 0.8998 0.0919 0.4685
Si ×1 at 0.4551 0.1671 0.2218
Si ×1 at 0.0131 0.5098 0.8070
Si ×1 at 0.4359 0.3191 0.7123
Si ×1 at 0.8073 0.6341 0.2672
Si ×1 at 0.4050 0.5642 0.2050
Si ×1 at 0.6975 0.6180 0.6807
Si ×1 at 0.1611 0.8625 0.7865
Si ×1 at 0.8381 0.2384 0.2975
Volume 204.6 Å³ per formula unit, formation energy 1.31 eV per formula unit